## Crystal structures (calculated, ±0.05 eV per atom)

N2S3Cl
Space group Pbca (No. 61), 48 atoms in the conventional cell
Cell: a = 7.849 Å, b = 14.253 Å, c = 8.073 Å
S ×8 at 0.6711 0.0779 0.5247
S ×8 at 0.5193 0.7228 0.1018
S ×8 at 0.4490 0.5429 0.2030
N ×8 at 0.3954 0.6857 0.9650
N ×8 at 0.5421 0.8563 0.7349
Cl ×8 at 0.2253 0.4004 0.0923
Volume 112.9 Å³ per formula unit, formation energy 2.29 eV per formula unit

---

Bi7O6F9
Space group Pc (No. 7), 44 atoms in the conventional cell
Cell: a = 20.471 Å, b = 5.927 Å, c = 5.638 Å, β = 97.69 °
Bi ×2 at 0.3473 0.7086 0.4106
Bi ×2 at 0.6510 0.7085 0.5606
Bi ×2 at 0.9336 0.7121 0.6724
Bi ×2 at 0.0585 0.7735 0.3030
Bi ×2 at 0.4996 0.7446 0.0631
Bi ×2 at 0.7902 0.6980 0.1662
Bi ×2 at 0.2056 0.6880 0.8707
O ×2 at 0.0131 0.0663 0.0812
O ×2 at 0.7018 0.5104 0.8503
O ×2 at 0.2960 0.5173 0.6580
O ×2 at 0.8417 0.5061 0.9371
O ×2 at 0.1519 0.5509 0.5546
O ×2 at 0.9884 0.5012 0.4542
F ×2 at 0.8881 0.8672 0.2509
F ×2 at 0.1283 0.9377 0.9566
F ×2 at 0.7452 0.8713 0.5843
F ×2 at 0.2580 0.8880 0.3237
F ×2 at 0.5002 0.8778 0.4246
F ×2 at 0.3918 0.8649 0.0413
F ×2 at 0.6092 0.8642 0.1451
F ×2 at 0.5633 0.5201 0.7998
F ×2 at 0.4371 0.5207 0.7372
Volume 338.9 Å³ per formula unit, formation energy -40.83 eV per formula unit

---

Ca2TlIn
Space group Fm-3m (No. 225), 16 atoms in the conventional cell
Cell: a = 7.650 Å
Ca ×8 at 0.2500 0.2500 0.2500
Tl ×4 at 0.5000 0.0000 0.0000
In ×4 at 0.0000 0.0000 0.0000
Volume 111.9 Å³ per formula unit, formation energy -2.02 eV per formula unit
Same arrangement of atoms: LiDy2Ir, Sc2CuZn, Ca2ZnTl, Ti2NiAl

---

## Crystal structures (±5 kJ/mol per atom)

### Ho2TcCu
Space group Fm-3m (No. 225), 16 atoms in the conventional cell
Cell: a = 6.798 Å
Ho ×8 at 0.7500 0.7500 0.7500; neighbours 4 Cu at 2.94 Å, 4 Tc at 2.94 Å, 6 Ho at 3.40 Å
Cu ×4 at 0.0000 0.0000 0.0000; neighbours 8 Ho at 2.94 Å, 6 Tc at 3.40 Å
Tc ×4 at 0.5000 0.5000 0.5000; neighbours 8 Ho at 2.94 Å, 6 Cu at 3.40 Å
Volume 78.5 Å³ per formula unit, formation energy -41 kJ/mol
Same arrangement of atoms: CoRh2Ga, LiNi2Zn, Zr2TcFe, Mg2PtAu

### CeAg2In
Space group Fm-3m (No. 225), 16 atoms in the conventional cell
Cell: a = 7.072 Å
Ce ×4 at 0.0000 0.0000 0.5000; neighbours 8 Ag at 3.06 Å, 6 In at 3.54 Å, 12 Ce at 5.00 Å
In ×4 at 0.0000 0.0000 0.0000; neighbours 8 Ag at 3.06 Å, 6 Ce at 3.54 Å
Ag ×8 at 0.7500 0.2500 0.2500; neighbours 4 In at 3.06 Å, 4 Ce at 3.06 Å, 6 Ag at 3.54 Å
Volume 88.4 Å³ per formula unit, formation energy -152 kJ/mol
Same arrangement of atoms: MgPaTc2, HoRh2Pb, LiAcRh2, PaRu2Al

### K9Gd3Si12O32F2
Space group P-1 (No. 2), 58 atoms in the conventional cell
Cell: a = 6.851 Å, b = 11.335 Å, c = 11.401 Å, α = 87.50 °, β = 89.80 °, γ = 80.25 °
K ×2 at 0.7679 0.1148 0.5178; neighbours 1 F at 2.57 Å, 8 O at 2.74–3.42 Å
K ×2 at 0.6720 0.3060 0.2782; neighbours 1 F at 2.60 Å, 7 O at 2.76–3.35 Å
K ×2 at 0.3343 0.6512 0.2872; neighbours 1 F at 2.55 Å, 6 O at 2.78–3.37 Å
K ×1 at 0.0000 0.5000 0.5000; neighbours 2 F at 2.67 Å, 6 O at 2.86–3.35 Å
K ×2 at 0.5159 0.8299 0.0131; neighbours 8 O at 2.76–3.29 Å
Gd ×2 at 0.0146 0.0137 0.1645; neighbours 7 O at 2.25–3.13 Å
Gd ×1 at 0.5000 0.5000 0.0000; neighbours 6 O at 2.28 Å
Si ×2 at 0.2185 0.1641 0.3834; neighbours 4 O at 1.58–1.65 Å
Si ×2 at 0.1880 0.1963 0.6620; neighbours 4 O at 1.59–1.64 Å
Si ×2 at 0.5184 0.0158 0.2407; neighbours 4 O at 1.59–1.66 Å
Si ×2 at 0.1552 0.4112 0.8026; neighbours 4 O at 1.58–1.64 Å
Si ×2 at 0.0537 0.7323 0.0118; neighbours 4 O at 1.59–1.67 Å
Si ×2 at 0.1644 0.3612 0.1898; neighbours 4 O at 1.57–1.64 Å
O ×2 at 0.3575 0.3701 0.1170; neighbours 1 Si at 1.57 Å, 1 Gd at 2.28 Å, 2 K at 2.78–2.82 Å
O ×2 at 0.6585 0.5296 0.1702; neighbours 1 Si at 1.58 Å, 1 Gd at 2.29 Å, 2 K at 2.76–2.78 Å
O ×2 at 0.2107 0.1827 0.5224; neighbours 2 Si at 1.61 Å, 2 K at 3.25–3.40 Å
O ×2 at 0.6899 0.0810 0.1886; neighbours 1 Si at 1.59 Å, 1 Gd at 2.25 Å, 2 K at 2.76 Å
O ×2 at 0.3964 0.1260 0.7205; neighbours 2 Si at 1.64–1.66 Å, 3 K at 3.17–3.42 Å
O ×2 at 0.4362 0.0807 0.3632; neighbours 2 Si at 1.65 Å, 3 K at 2.97–3.35 Å
O ×2 at 0.2690 0.6623 0.0440; neighbours 1 Si at 1.59 Å, 1 Gd at 2.29 Å, 2 K at 2.76–2.80 Å
O ×2 at 0.0088 0.2897 0.1257; neighbours 2 Si at 1.64–1.67 Å, 1 K at 2.87 Å, 1 Gd at 3.13 Å
O ×2 at 0.0292 0.8757 0.0173; neighbours 1 Si at 1.61 Å, 2 Gd at 2.33–2.37 Å, 1 K at 3.29 Å
O ×2 at 0.0432 0.1008 0.3424; neighbours 1 Si at 1.58 Å, 1 Gd at 2.32 Å, 3 K at 2.74–3.21 Å
O ×2 at 0.2208 0.2947 0.3184; neighbours 2 Si at 1.63 Å, 2 K at 3.15–3.35 Å
O ×2 at 0.1886 0.3383 0.6812; neighbours 2 Si at 1.64 Å, 2 K at 2.86–3.31 Å
O ×2 at 0.9966 0.1513 0.7132; neighbours 1 Si at 1.59 Å, 1 Gd at 2.30 Å, 2 K at 2.81–2.90 Å
O ×2 at 0.0466 0.4928 0.2248; neighbours 2 Si at 1.63 Å, 2 K at 2.99–3.16 Å
O ×2 at 0.1166 0.3157 0.9065; neighbours 2 Si at 1.62–1.64 Å, 1 K at 2.89 Å
O ×2 at 0.3411 0.0159 0.1505; neighbours 1 Si at 1.59 Å, 1 Gd at 2.25 Å, 2 K at 2.78 Å
F ×2 at 0.2481 0.6575 0.5050; neighbours 4 K at 2.55–2.67 Å
Volume 871.7 Å³ per formula unit, formation energy -17583 kJ/mol

### Re3Sn
Space group Imm2 (No. 44), 8 atoms in the conventional cell
Cell: a = 4.022 Å, b = 8.074 Å, c = 3.903 Å
Re ×4 at 0.0000 0.2523 0.4759; neighbours 8 Re at 2.64–2.96 Å, 4 Sn at 2.72–2.92 Å
Re ×2 at 0.5000 0.0000 0.5352; neighbours 8 Re at 2.64–2.96 Å, 4 Sn at 2.74–2.86 Å
Sn ×2 at 0.5000 0.5000 0.5129; neighbours 12 Re at 2.72–2.92 Å
Volume 63.4 Å³ per formula unit, formation energy 192 kJ/mol

### NdH11S3O16
Space group P2_1/c (No. 14), 124 atoms in the conventional cell
Cell: a = 11.425 Å, b = 7.082 Å, c = 18.430 Å, β = 121.83 °
Nd ×4 at 0.6045 0.5594 0.6800; neighbours 9 O at 2.41–2.57 Å
H ×4 at 0.1216 0.3330 0.5862; neighbours 1 O at 1.01 Å
H ×4 at 0.2496 0.4902 0.6288; neighbours 1 O at 1.01 Å
H ×4 at 0.1626 0.4489 0.5262; neighbours 1 O at 1.00 Å
H ×4 at 0.6523 0.9422 0.5522; neighbours 1 O at 0.99 Å
H ×4 at 0.6664 0.1721 0.5699; neighbours 1 O at 0.98 Å
H ×4 at 0.7063 0.0889 0.5017; neighbours 1 O at 1.07 Å
H ×4 at 0.1078 0.7321 0.7037; neighbours 1 O at 1.02 Å
H ×4 at 0.0544 0.5865 0.7530; neighbours 1 O at 1.01 Å
H ×4 at 0.9699 0.6010 0.6479; neighbours 1 O at 1.00 Å
H ×4 at 0.8791 0.3837 0.0012; neighbours 1 O at 0.97 Å
H ×4 at 0.7480 0.4398 0.9121; neighbours 1 O at 0.97 Å
S ×4 at 0.4736 0.5597 0.7927; neighbours 4 O at 1.46–1.49 Å
S ×4 at 0.6968 0.5509 0.5467; neighbours 4 O at 1.45–1.48 Å
S ×4 at 0.9136 0.5854 0.8280; neighbours 4 O at 1.46–1.50 Å
O ×4 at 0.5782 0.2200 0.6829; neighbours 1 S at 1.46 Å, 1 Nd at 2.43 Å
O ×4 at 0.3992 0.5042 0.5415; neighbours 1 S at 1.45 Å, 1 Nd at 2.42 Å
O ×4 at 0.4006 0.5433 0.6978; neighbours 1 S at 1.49 Å, 1 Nd at 2.52 Å
O ×4 at 0.6195 0.5877 0.8194; neighbours 1 S at 1.48 Å, 1 Nd at 2.49 Å
O ×4 at 0.8258 0.7267 0.7635; neighbours 1 S at 1.47 Å, 1 Nd at 2.46 Å
O ×4 at 0.7106 0.4006 0.6068; neighbours 1 S at 1.48 Å, 1 Nd at 2.51 Å
O ×4 at 0.8318 0.5891 0.5569; neighbours 1 S at 1.48 Å
O ×4 at 0.1555 0.4588 0.5781; neighbours 3 H at 1.00 Å
O ×4 at 0.6434 0.0701 0.5282; neighbours 3 H at 0.98–1.07 Å
O ×4 at 0.8271 0.4104 0.8019; neighbours 1 S at 1.50 Å, 1 Nd at 2.57 Å
O ×4 at 0.6478 0.7171 0.5715; neighbours 1 S at 1.48 Å, 1 Nd at 2.56 Å
O ×4 at 0.4580 0.3871 0.8300; neighbours 1 S at 1.46 Å, 1 Nd at 2.41 Å
O ×4 at 0.0626 0.6070 0.7016; neighbours 3 H at 1.00–1.02 Å
O ×4 at 0.9449 0.6449 0.9132; neighbours 1 S at 1.48 Å
O ×4 at 0.0415 0.5492 0.8308; neighbours 1 S at 1.46 Å
O ×4 at 0.7798 0.3678 0.9641; neighbours 2 H at 0.97 Å
Volume 316.8 Å³ per formula unit, formation energy -4654 kJ/mol

### IF7
Space group P1 (No. 1), 16 atoms in the conventional cell
Cell: a = 4.805 Å, b = 7.105 Å, c = 7.929 Å, α = 91.71 °, β = 100.94 °, γ = 99.01 °
I ×1 at 0.8645 0.0342 0.7960; neighbours 5 F at 1.81–1.90 Å
I ×1 at 0.8828 0.5021 0.4434; neighbours 5 F at 1.82–1.89 Å
F ×1 at 0.4548 0.4322 0.8697
F ×1 at 0.8928 0.8772 0.6033; neighbours 1 I at 1.90 Å
F ×1 at 0.2950 0.4067 0.0018
F ×1 at 0.8487 0.4501 0.6722; neighbours 1 I at 1.89 Å
F ×1 at 0.5020 0.0738 0.6755; neighbours 1 I at 1.89 Å
F ×1 at 0.1522 0.9250 0.9311; neighbours 1 I at 1.87 Å
F ×1 at 0.2743 0.6033 0.5247; neighbours 1 I at 1.89 Å
F ×1 at 0.4756 0.9324 0.2862
F ×1 at 0.5265 0.7717 0.1953
F ×1 at 0.6483 0.8144 0.8380; neighbours 1 I at 1.81 Å
F ×1 at 0.9688 0.4841 0.2237; neighbours 1 I at 1.87 Å
F ×1 at 0.0281 0.2798 0.4639; neighbours 1 I at 1.82 Å
F ×1 at 0.7673 0.1210 0.9980; neighbours 1 I at 1.87 Å
F ×1 at 0.5463 0.3279 0.3611; neighbours 1 I at 1.87 Å
Volume 131.0 Å³ per formula unit, formation energy -902 kJ/mol

### Tl2CrO4
Space group C2/m (No. 12), 56 atoms in the conventional cell
Cell: a = 12.607 Å, b = 5.740 Å, c = 14.573 Å, β = 113.46 °
Tl ×4 at 0.1159 0.5000 0.6304; neighbours 7 O at 2.77–3.04 Å
Tl ×4 at 0.9184 0.0000 0.6134; neighbours 9 O at 2.71–3.09 Å
Tl ×4 at 0.3144 0.5000 0.8862; neighbours 8 O at 2.63–3.05 Å
Tl ×4 at 0.9924 0.5000 0.8698; neighbours 6 O at 2.67–2.99 Å
Cr ×4 at 0.2737 0.0000 0.6403; neighbours 4 O at 1.65 Å
Cr ×4 at 0.1370 0.0000 0.8572; neighbours 4 O at 1.65–1.66 Å
O ×4 at 0.8279 0.5000 0.5542; neighbours 1 Cr at 1.65 Å, 4 Tl at 3.04–3.09 Å
O ×4 at 0.1310 0.0000 0.5855; neighbours 1 Cr at 1.65 Å, 4 Tl at 2.71–2.97 Å
O ×8 at 0.3187 0.7630 0.7113; neighbours 1 Cr at 1.67 Å, 4 Tl at 2.71–2.98 Å
O ×4 at 0.0541 0.0000 0.9216; neighbours 1 Cr at 1.66 Å, 4 Tl at 2.63–2.99 Å
O ×4 at 0.2741 0.0000 0.9354; neighbours 1 Cr at 1.65 Å, 2 Tl at 3.05 Å
O ×8 at 0.1064 0.7605 0.7871; neighbours 1 Cr at 1.66 Å, 4 Tl at 2.67–3.02 Å
Volume 120.9 Å³ per formula unit, formation energy -939 kJ/mol

### Mn3Si
Space group P4/mmm (No. 123), 4 atoms in the conventional cell
Cell: a = 2.827 Å, c = 5.654 Å
Mn ×2 at 0.0000 0.0000 0.7434; neighbours 4 Si at 2.43 Å, 10 Mn at 2.47–2.90 Å
Mn ×1 at 0.5000 0.5000 0.0000; neighbours 12 Mn at 2.47–2.83 Å, 2 Si at 2.83 Å
Si ×1 at 0.5000 0.5000 0.5000; neighbours 10 Mn at 2.43–2.83 Å
Volume 45.2 Å³ per formula unit, formation energy -60 kJ/mol